# Relaxed crystal structures (calculated, machine-learned potential, ±0.05 eV per atom)

NaMo3
Space group Fm-3m (No. 225), 16 atoms in the conventional cell
Cell: a = 6.372 Å
Na ×4; neighbours 14 Mo at 2.76–3.19 Å
Mo ×8; neighbours 4 Na at 2.76 Å, 10 Mo at 2.76–3.19 Å
Mo ×4; neighbours 8 Mo at 2.76 Å, 6 Na at 3.19 Å
Volume 64.7 Å³ per formula unit, formation energy 4.01 eV per formula unit
Same arrangement of atoms: Yb3In, Sr3Eu, Mg3Ru, Ba3Nb

NaNdMo2O8
Space group I-4 (No. 82), 24 atoms in the conventional cell
Cell: a = 5.249 Å, c = 11.411 Å
Na ×2; neighbours 8 O at 2.48–2.52 Å
Nd ×2; neighbours 8 O at 2.43–2.46 Å
Mo ×2; neighbours 4 O at 1.77 Å
Mo ×2; neighbours 4 O at 1.77 Å
O ×8; neighbours 1 Mo at 1.77 Å, 1 Nd at 2.43 Å, 1 Na at 2.52 Å
O ×8; neighbours 1 Mo at 1.77 Å, 1 Nd at 2.46 Å, 1 Na at 2.48 Å
Volume 157.2 Å³ per formula unit, formation energy -30.52 eV per formula unit
Same arrangement of atoms: KCeMo2O8, LiYMo2O8, AgYbMo2O8, NaCeMo2O8

NaMo4O6
Space group P4/mbm (No. 127), 22 atoms in the conventional cell
Cell: a = 9.451 Å, c = 2.877 Å
Na ×2; neighbours 8 O at 2.70 Å
Mo ×4; neighbours 4 O at 2.01–2.06 Å, 7 Mo at 2.71–2.88 Å
Mo ×4; neighbours 5 O at 2.02–2.05 Å, 6 Mo at 2.75–2.88 Å
O ×4; neighbours 3 Mo at 2.01 Å
O ×8; neighbours 3 Mo at 2.05–2.06 Å, 2 Na at 2.70 Å
Volume 128.5 Å³ per formula unit, formation energy -20.08 eV per formula unit

Na2MoO4
Space group Fd-3m (No. 227), 56 atoms in the conventional cell
Cell: a = 9.051 Å
Na ×16; neighbours 6 O at 2.38 Å
Mo ×8; neighbours 4 O at 1.77 Å
O ×32; neighbours 1 Mo at 1.77 Å, 3 Na at 2.38 Å
Volume 92.7 Å³ per formula unit, formation energy -15.32 eV per formula unit
Same arrangement of atoms: MgDy2Se4, MgNd2Se4, MgSm2S4, MgLa2S4

Na3MoO4
Space group Pmn2_1 (No. 31), 16 atoms in the conventional cell
Cell: a = 7.449 Å, b = 5.994 Å, c = 5.527 Å
Na ×4; neighbours 4 O at 2.23–2.33 Å
Na ×2; neighbours 4 O at 2.29–2.35 Å
Mo ×2; neighbours 4 O at 1.83 Å
O ×4; neighbours 1 Mo at 1.84 Å, 3 Na at 2.31–2.33 Å
O ×2; neighbours 1 Mo at 1.83 Å, 3 Na at 2.23–2.35 Å
O ×2; neighbours 1 Mo at 1.84 Å, 3 Na at 2.29 Å
Volume 123.4 Å³ per formula unit, formation energy -15.60 eV per formula unit

NaMo4O6
Space group P-1 (No. 2), 22 atoms in the conventional cell
Cell: a = 4.594 Å, b = 7.782 Å, c = 7.907 Å, α = 86.13 °, β = 73.48 °, γ = 74.50 °
Na ×1; neighbours 4 O at 2.16–2.63 Å
Na ×1; neighbours 6 O at 2.17–3.02 Å
Mo ×2; neighbours 4 O at 2.05–2.13 Å, 2 Mo at 2.31–2.52 Å
Mo ×2; neighbours 5 O at 1.98–2.16 Å, 2 Mo at 2.51–2.70 Å
Mo ×2; neighbours 5 O at 2.04–2.42 Å, 1 Mo at 2.31 Å
Mo ×2; neighbours 6 O at 1.94–2.74 Å, 2 Mo at 2.51–2.70 Å
O ×2; neighbours 3 Mo at 2.05 Å, 1 Na at 2.16 Å
O ×2; neighbours 3 Mo at 2.04–2.06 Å, 1 Na at 2.63 Å
O ×2; neighbours 3 Mo at 2.03–2.08 Å, 1 Na at 2.17 Å
O ×2; neighbours 3 Mo at 1.94–2.10 Å, 1 Na at 2.61 Å
O ×2; neighbours 3 Mo at 1.98–2.42 Å
O ×2; neighbours 5 Mo at 2.13–2.74 Å, 1 Na at 3.02 Å
Volume 130.6 Å³ per formula unit, formation energy -15.38 eV per formula unit

NaMoO3
Space group R-3c (No. 167), 30 atoms in the conventional cell
Cell: a = 5.420 Å, c = 13.315 Å
Na ×6; neighbours 12 O at 2.49–2.93 Å
Mo ×6; neighbours 6 O at 1.93 Å
O ×18; neighbours 2 Mo at 1.93 Å, 4 Na at 2.49–2.93 Å
Volume 56.5 Å³ per formula unit, formation energy -10.61 eV per formula unit
Same arrangement of atoms: CuSmO3, KCoCl3, YAlO3, LaTcN3

Na2MoO6
Space group Pbca (No. 61), 72 atoms in the conventional cell
Cell: a = 9.360 Å, b = 9.889 Å, c = 11.580 Å
Na ×8; neighbours 5 O at 2.32–2.94 Å
Na ×8; neighbours 9 O at 2.35–3.03 Å
Mo ×8; neighbours 6 O at 1.77–2.16 Å
O ×8; neighbours 1 Mo at 1.77 Å, 2 Na at 2.32–2.94 Å
O ×8; neighbours 1 O at 1.47 Å, 1 Mo at 2.02 Å, 3 Na at 2.36–3.03 Å
O ×8; neighbours 1 Mo at 1.77 Å, 2 Na at 2.32–2.39 Å
O ×8; neighbours 1 O at 1.45 Å, 1 Mo at 2.02 Å, 3 Na at 2.38–2.54 Å
O ×8; neighbours 1 O at 1.46 Å, 1 Mo at 2.16 Å, 2 Na at 2.35–2.53 Å
O ×8; neighbours 1 O at 1.46 Å, 1 Mo at 1.93 Å, 2 Na at 2.48–2.69 Å
Volume 134.0 Å³ per formula unit, formation energy -11.97 eV per formula unit